# Crystal structure (calculated, from a machine-learned potential, ±0.05 eV per atom)

MgCe5
Space group R32 (No. 155), 18 atoms in the conventional cell
Cell: a = 6.082 Å, c = 17.170 Å
Ce ×9 at 0.0021 0.6687 0.3333; neighbours 14 Ce at 3.48–4.97 Å, 2 Mg at 3.50 Å
Ce ×6 at 0.6667 0.3333 0.5019; neighbours 15 Ce at 3.48–4.97 Å, 3 Mg at 3.51 Å
Mg ×3 at 0.0000 0.0000 0.5000; neighbours 12 Ce at 3.50 Å
Volume 183.4 Å³ per formula unit, formation energy 0.05 eV per formula unit